Crystal structures (computed, machine-learned potential, ±1.2 kcal/mol per atom)

### NaLaH4CP2O7
Space group P2_1/c (No. 14), 64 atoms in the conventional cell
Cell: a = 6.828 Å, b = 15.018 Å, c = 6.747 Å, β = 90.32 °
Na ×4 at 0.1919 0.4617 0.1475; neighbours 6 O at 2.31–2.55 Å
La ×4 at 0.6809 0.3999 0.3952; neighbours 8 O at 2.33–2.77 Å
P ×4 at 0.8250 0.6017 0.3632; neighbours 3 O at 1.51–1.55 Å, 1 C at 1.79 Å
P ×4 at 0.5267 0.3416 0.8955; neighbours 3 O at 1.52 Å, 1 C at 1.80 Å
H ×4 at 0.9499 0.2762 0.1180; neighbours 1 O at 0.97 Å
H ×4 at 0.8875 0.3514 0.9834; neighbours 1 O at 0.97 Å
H ×4 at 0.6659 0.7405 0.3287; neighbours 1 C at 1.09 Å
H ×4 at 0.8010 0.7145 0.1170; neighbours 1 C at 1.09 Å
C ×4 at 0.7007 0.6868 0.2262; neighbours 2 H at 1.09 Å, 2 P at 1.79 Å
O ×4 at 0.6454 0.4026 0.7618; neighbours 1 P at 1.52 Å, 1 Na at 2.40 Å, 1 La at 2.49 Å
O ×4 at 0.9990 0.3543 0.5411; neighbours 1 P at 1.51 Å, 1 La at 2.48 Å
O ×4 at 0.3190 0.4363 0.4823; neighbours 1 P at 1.55 Å, 1 Na at 2.45 Å, 2 La at 2.60 Å
O ×4 at 0.6280 0.2474 0.4290; neighbours 1 P at 1.52 Å, 1 La at 2.33 Å
O ×4 at 0.9436 0.3410 0.1135; neighbours 2 H at 0.97 Å, 1 Na at 2.49 Å, 1 La at 2.77 Å
O ×4 at 0.8766 0.5244 0.2239; neighbours 1 P at 1.54 Å, 2 Na at 2.41–2.55 Å, 1 La at 2.58 Å
O ×4 at 0.4818 0.3872 0.0921; neighbours 1 P at 1.53 Å, 1 Na at 2.31 Å, 1 La at 2.46 Å
Volume 173.0 Å³ per formula unit, formation energy -767 kcal/mol

### CoErC6N6
Space group P6_3/mmc (No. 194), 28 atoms in the conventional cell
Cell: a = 7.396 Å, c = 12.989 Å
Er ×2 at 0.3333 0.6667 0.2500; neighbours 6 N at 2.33 Å
Co ×2 at 0.0000 0.0000 0.0000; neighbours 6 C at 1.88 Å
C ×12 at 0.8807 0.7613 0.9160; neighbours 1 N at 1.16 Å, 1 Co at 1.88 Å
N ×12 at 0.6154 0.8077 0.3630; neighbours 1 C at 1.16 Å, 1 Er at 2.33 Å
Volume 307.7 Å³ per formula unit, formation energy -31 kcal/mol
Same arrangement of atoms: CoPrC6N6, CoLuC6N6